Crystal structure (calculated, machine-learned potential, ±3 kJ/mol per atom)

### CsFeSe2O8
Space group P-3 (No. 147), 12 atoms in the conventional cell
Cell: a = 5.010 Å, c = 8.878 Å
Cs ×1 at 0.0000 0.0000 0.5000
Fe ×1 at 0.0000 0.0000 0.0000
Se ×2 at 0.6667 0.3333 0.8068
O ×6 at 0.7031 0.0428 0.8669
O ×2 at 0.6667 0.3333 0.6253
Volume 193.0 Å³ per formula unit, formation energy -1468 kJ/mol